## Polymorphs of Li2CrFe3O8 (computed, from a machine-learned potential, ±9 kJ/mol)

1) C2/m, 139.1 Å³ per formula unit, energy above the lowest 9.2 kJ/mol
   Li: 4 O at 1.89–2.00 Å
   Cr: 6 O at 1.90–1.95 Å
   Fe: 6 O at 1.89–2.03 Å
   O: 2 to 3 Fe at 1.89–2.03 Å, 1 Li at 1.89–2.00 Å, 0 to 1 Cr at 1.90–1.95 Å

2) Cc, 136.1 Å³ per formula unit, energy above the lowest 40.5 kJ/mol
   Li: 4 O at 1.76–2.00 Å
   Cr: 6 O at 1.81–2.00 Å
   Fe: 6 O at 1.90–2.15 Å
   O: 0 to 1 Cr at 1.81–2.00 Å, 1 Li at 1.76–2.00 Å, 2 to 3 Fe at 1.90–2.15 Å

3) Cmc2_1, 139.0 Å³ per formula unit, energy above the lowest 37.0 kJ/mol
   Li: 4 O at 1.79–2.18 Å
   Cr: 6 O at 1.66–2.17 Å
   Fe: 6 O at 1.90–2.35 Å, 0 to 1 Fe at 2.66 Å
   O: 0 to 1 Cr at 1.66–2.17 Å, 1 Li at 1.79–2.18 Å, 2 to 3 Fe at 1.90–2.35 Å

4) C222_1, 139.0 Å³ per formula unit, energy above the lowest 1.5 kJ/mol
   Li: 4 O at 1.92–2.00 Å
   Cr: 6 O at 1.88–1.97 Å
   Fe: 6 O at 1.86–2.05 Å
   O: 2 to 3 Fe at 1.86–2.05 Å, 0 to 1 Cr at 1.88–1.97 Å, 1 Li at 1.92–2.00 Å

5) P2_1, 140.5 Å³ per formula unit, energy above the lowest 0.0 kJ/mol
   Li: 4 O at 1.93–2.01 Å
   Cr: 6 O at 1.84–1.96 Å
   Fe: 6 O at 1.87–2.08 Å
   O: 0 to 1 Cr at 1.84–1.96 Å, 1 Li at 1.93–2.01 Å, 2 to 3 Fe at 1.87–2.08 Å